Lowest-energy products of mixtures of solids, 0 K (computed, machine-learned potential)

TlF + Ru: no products of lower energy found
ThSe2 + SnSe: no products of lower energy found
5 ErI3 + 5 Tm ⟶ Er + Er4I5 + 5 TmI2   −4.21 ± 0.5 eV
SbI3 + BeI2: no products of lower energy found

TlF3 + Hg2F2 = HgF2 + TlHgF3   -0.02 ± 0.06 eV
3 MnO2 + 4 Eu = 3 Mn + 2 Eu2O3   -18.07 ± 0.3 eV
TmBr3 + YbBr3: no products of lower energy found
Gd2O3 + Pu: no products of lower energy found
H2O + CoO = CoH2O2   -0.15 ± 0.16 eV
Al2S3 + B2S3: no products of lower energy found
4 Nd2Se3 + 6 Ti = Nd3Se4 + 5 NdSe + 3 Ti2Se   -1.65 ± 1 eV
WS2 + 4 K = W + 2 K2S   -4.83 ± 0.2 eV